Crystal structure (calculated, machine-learned potential, ±0.7 kcal/mol per atom)

Na3TiSnSi2PO12
Space group P1 (No. 1), 80 atoms in the conventional cell
Cell: a = 8.827 Å, b = 8.855 Å, c = 12.523 Å, α = 89.61 °, β = 89.96 °, γ = 89.74 °
Na: neighbours 6 to 8 O at 2.30–2.97 Å
Ti: neighbours 6 O at 1.79–2.22 Å
Si: neighbours 4 O at 1.60–1.65 Å
Sn: neighbours 6 O at 1.96–2.15 Å
P: neighbours 4 O at 1.51–1.55 Å
O: neighbours 0 to 1 Si at 1.60–1.65 Å, 0 to 1 Sn at 1.96–2.15 Å, 0 to 3 Na at 2.30–2.97 Å, 0 to 1 Ti at 1.79–2.22 Å, 0 to 1 P at 1.51–1.55 Å
Volume 244.7 Å³ per formula unit, formation energy −1253 kcal/mol